Relaxed crystal structures (calculated, ±0.07 eV per atom)

RbLiVPO5
Space group P2_12_12_1 (No. 19), 36 atoms in the conventional cell
Cell: a = 7.416 Å, b = 8.221 Å, c = 8.324 Å
Rb ×4 at 0.3857 0.9602 0.7671
Li ×4 at 0.1781 0.7463 0.0444
V ×4 at 0.9067 0.9738 0.8664
P ×4 at 0.8575 0.8097 0.5942
O ×4 at 0.9351 0.8139 0.0089
O ×4 at 0.7206 0.8221 0.7338
O ×4 at 0.4047 0.8673 0.4382
O ×4 at 0.7918 0.8860 0.4372
O ×4 at 0.0179 0.9130 0.6588
Volume 126.9 Å³ per formula unit, formation energy -22.03 eV per formula unit

La4Ti5Si4O22
Space group C2/m (No. 12), 70 atoms in the conventional cell
Cell: a = 13.596 Å, b = 5.646 Å, c = 11.112 Å, β = 100.62 °
La ×4 at 0.4311 0.0000 0.7541
La ×4 at 0.1428 0.0000 0.7586
Ti ×2 at 0.0000 0.0000 0.0000
Ti ×2 at 0.5000 0.0000 0.5000
Ti ×2 at 0.0000 0.0000 0.5000
Ti ×4 at 0.2500 0.7500 0.5000
Si ×4 at 0.1395 0.5000 0.9562
Si ×4 at 0.2037 0.0000 0.2301
O ×4 at 0.3110 0.0000 0.9030
O ×4 at 0.0906 0.0000 0.1581
O ×8 at 0.2241 0.2363 0.3134
O ×4 at 0.2820 0.0000 0.1380
O ×8 at 0.0211 0.2511 0.6334
O ×8 at 0.0708 0.2667 0.9131
O ×4 at 0.1497 0.0000 0.5206
O ×4 at 0.3571 0.0000 0.5243
Volume 419.2 Å³ per formula unit, formation energy -121.07 eV per formula unit

UCo5
Space group R-3m (No. 166), 54 atoms in the conventional cell
Cell: a = 4.771 Å, c = 35.633 Å
U ×3 at 0.0000 0.0000 0.0000
U ×6 at 0.0000 0.0000 0.9010
Co ×6 at 0.0000 0.0000 0.7787
Co ×6 at 0.0000 0.0000 0.6674
Co ×6 at 0.6667 0.3333 0.8690
Co ×9 at 0.6667 0.8333 0.8333
Co ×18 at 0.5023 0.0045 0.9432
Volume 78.0 Å³ per formula unit, formation energy -0.51 eV per formula unit

Li4Fe3Nb3Te2O16
Space group P1 (No. 1), 28 atoms in the conventional cell
Cell: a = 5.936 Å, b = 6.146 Å, c = 10.412 Å, α = 90.65 °, β = 90.15 °, γ = 118.78 °
Li ×1 at 0.6629 0.3296 0.8964
Li ×1 at 0.0051 0.0128 0.9938
Li ×1 at 1.0000 0.9964 0.4845
Li ×1 at 0.3431 0.6842 0.4052
Nb ×1 at 0.8242 0.6486 0.2362
Nb ×1 at 0.6486 0.8091 0.7200
Nb ×1 at 0.1644 0.8056 0.7197
Fe ×1 at 0.8303 0.1748 0.2173
Fe ×1 at 0.3440 0.1743 0.2170
Fe ×1 at 0.1610 0.3337 0.7065
Te ×1 at 0.6395 0.2821 0.4997
Te ×1 at 0.3281 0.6576 0.0203
O ×1 at 0.8213 0.1412 0.5926
O ×1 at 0.5246 0.0449 0.3616
O ×1 at 0.6781 0.3587 0.1147
O ×1 at 0.9983 0.9944 0.3020
O ×1 at 0.9988 0.9981 0.8112
O ×1 at 0.3209 0.1342 0.5909
O ×1 at 0.9964 0.5221 0.3311
O ×1 at 0.5266 0.5210 0.3314
O ×1 at 0.1675 0.3379 0.0953
O ×1 at 0.8653 0.7289 0.6031
O ×1 at 0.5055 0.5150 0.8101
O ×1 at 0.0038 0.5232 0.8184
O ×1 at 0.3428 0.6778 0.5959
O ×1 at 0.6606 0.8242 0.1044
O ×1 at 0.4986 0.9905 0.8208
O ×1 at 0.1620 0.8236 0.1031
Volume 332.9 Å³ per formula unit, formation energy -57.47 eV per formula unit

* * *

Crystal structures of RbMg14W (±7 meV/atom)

A) P4/mmm, 369.0 Å³ per formula unit, energy above the lowest 0 meV/atom; a = 6.597 Å, c = 8.479 Å
   Rb (0.000, 0.000, 0.500): 14 Mg at 3.30–4.24 Å, 4 W at 4.66 Å
   Mg (0.000, 0.000, 0.000): 12 Mg at 3.30–3.33 Å, 2 Rb at 4.24 Å
   Mg (0.500, 0.500, 0.000): 12 Mg at 3.00–3.30 Å
   Mg (0.500, 0.000, 0.500): 8 Mg at 3.15 Å, 2 W at 3.30 Å, 2 Rb at 3.30 Å
   Mg (0.500, 0.000, 0.000): 12 Mg at 3.17–3.30 Å
   Mg (0.274, 0.726, 0.749): 1 W at 2.98 Å, 8 Mg at 2.99–3.33 Å, 1 Rb at 3.31 Å
   W (0.500, 0.500, 0.500): 12 Mg at 2.98–3.30 Å, 4 Rb at 4.66 Å
B) P-6m2, 376.1 Å³ per formula unit, energy above the lowest 37 meV/atom; a = 6.442 Å, c = 10.464 Å
   Rb (0.667, 0.333, 0.000): 18 Mg at 3.22–4.47 Å
   Mg (0.679, 0.839, 0.000): 10 Mg at 3.11–3.45 Å, 2 Rb at 3.22 Å
   Mg (0.656, 0.828, 0.500): 10 Mg at 2.99–3.32 Å, 2 W at 3.22 Å
   Mg (0.831, 0.169, 0.279): 1 W at 2.95 Å, 10 Mg at 2.99–3.45 Å, 1 Rb at 3.45 Å
   Mg (0.333, 0.667, 0.236): 12 Mg at 3.13–3.30 Å, 3 Rb at 4.47 Å
   W (0.667, 0.333, 0.500): 12 Mg at 2.95–3.22 Å

* * *

Crystal structures of Rb5W18O54

A) P-31m, 1073.8 Å³ per formula unit, relative energy 0 meV/atom; a = 7.399 Å, c = 22.651 Å
   Rb: 18 O at 3.03–3.74 Å
   W: 6 O at 1.82–2.03 Å
   O: 2 W at 1.82–2.03 Å, 0 to 2 Rb at 3.03–3.74 Å
B) P-31m, 1072.9 Å³ per formula unit, relative energy 3 meV/atom; a = 7.393 Å, c = 45.337 Å
   Rb: 18 O at 3.03–3.76 Å
   W: 6 O at 1.80–2.04 Å
   O: 2 W at 1.80–2.04 Å, 0 to 2 Rb at 3.03–3.76 Å

* * *

RbRW2O8 in C2/c (No. 15): R = Nd, Eu, Gd, Ho and Lu (±0.7 kcal/mol per atom)

| compound | a (Å) | b (Å) | c (Å) | β (°) | volume per formula unit (Å³) | R–O distance (Å) | energy of formation (kcal/mol) |
| --- | --- | --- | --- | --- | --- | --- | --- |
| RbNdW2O8 | 10.726 | 10.611 | 7.610 | 130.5 | 164.8 | 2.35 | -752 |
| RbEuW2O8 | 10.668 | 10.521 | 7.575 | 130.5 | 161.7 | 2.31 | -730 |
| RbGdW2O8 | 10.644 | 10.487 | 7.558 | 130.4 | 160.5 | 2.30 | -753 |
| RbHoW2O8 | 10.613 | 10.379 | 7.514 | 130.4 | 157.6 | 2.26 | -757 |
| RbLuW2O8 | 10.588 | 10.283 | 7.477 | 130.5 | 154.7 | 2.23 | -754 |